Crystal structures of MgZn4Sn4O8 (computed, from a machine-learned potential, ±11 kJ/mol)

A) P1, 255.4 Å³ per formula unit, relative energy 16.2 kJ/mol
   Mg: 4 O at 1.94–2.02 Å
   Zn: 4 to 5 O at 1.95–2.20 Å
   Sn: 2 to 3 O at 2.07–2.29 Å
   O: 0 to 2 Mg at 1.94–2.02 Å, 2 to 3 Zn at 1.95–2.20 Å, 0 to 2 Sn at 2.07–2.29 Å

B) P1, 275.3 Å³ per formula unit, relative energy 229.0 kJ/mol
   Mg: 1 O at 1.96 Å
   Zn: 3 to 5 O at 1.88–2.25 Å
   Sn: 3 O at 2.04–2.22 Å
   O: 1 to 3 Zn at 1.88–2.25 Å, 1 to 2 Sn at 2.04–2.22 Å, 0 to 1 Mg at 1.96 Å

C) Cm, 277.1 Å³ per formula unit, relative energy 0.0 kJ/mol
   Mg: 4 O at 1.92–1.96 Å
   Zn: 4 O at 1.90–2.10 Å
   Sn: 2 to 3 O at 2.08–2.22 Å
   O: 1 to 3 Zn at 1.90–2.10 Å, 0 to 2 Sn at 2.08–2.22 Å, 0 to 2 Mg at 1.92–1.96 Å

Relaxed crystal structures (±3 kJ/mol per atom)

### ZnCu6Fe2Sn3S12
Space group I-4 (No. 82), 48 atoms in the conventional cell
Cell: a = 5.389 Å, c = 32.666 Å
Zn ×2 at 0.0000 0.5000 0.2500; neighbours 4 S at 2.34 Å
Fe ×4 at 0.5000 0.0000 0.4166; neighbours 4 S at 2.34 Å
Cu ×4 at 0.0000 0.5000 0.4165; neighbours 4 S at 2.31 Å
Cu ×2 at 0.5000 0.0000 0.2500; neighbours 4 S at 2.31 Å
Cu ×4 at 0.5000 0.5000 0.3333; neighbours 4 S at 2.31 Å
Cu ×2 at 0.0000 0.0000 0.5000; neighbours 4 S at 2.31 Å
Sn ×4 at 0.0000 0.0000 0.3330; neighbours 4 S at 2.41 Å
Sn ×2 at 0.5000 0.5000 0.5000; neighbours 4 S at 2.41 Å
S ×8 at 0.7442 0.7412 0.3757; neighbours 2 Cu at 2.31 Å, 1 Fe at 2.34 Å, 1 Sn at 2.41 Å
S ×8 at 0.7444 0.7402 0.0426; neighbours 2 Cu at 2.31 Å, 1 Fe at 2.34 Å, 1 Sn at 2.41 Å
S ×8 at 0.2447 0.2396 0.2094; neighbours 2 Cu at 2.31 Å, 1 Zn at 2.34 Å, 1 Sn at 2.41 Å
Volume 474.3 Å³ per formula unit, formation energy -1264 kJ/mol

### Na10ScTa7Si12O48
Space group P1 (No. 1), 234 atoms in the conventional cell
Cell: a = 8.921 Å, b = 15.428 Å, c = 21.978 Å, α = 89.97 °, β = 89.99 °, γ = 90.00 °
Na: neighbours 6 to 8 O at 2.30–3.01 Å
Sc: neighbours 6 O at 2.03–2.15 Å
Ta: neighbours 6 O at 1.88–2.06 Å
Si: neighbours 4 O at 1.59–1.66 Å
O: neighbours 1 Si at 1.59–1.66 Å, 0 to 1 Ta at 1.88–2.06 Å, 0 to 3 Na at 2.30–3.01 Å, 0 to 1 Sc at 2.03–2.15 Å
Volume 1008.3 Å³ per formula unit, formation energy -22654 kJ/mol

Crystal structures of ZnSn4O8 (±2 kcal/mol)

a) R-3m, 181.8 Å³ per formula unit, energy above the lowest 51.5 kcal/mol; a = 6.524 Å, c = 14.793 Å
   Zn: 6 O at 2.13 Å
   Sn: 6 O at 2.08–2.40 Å
   O: 3 Sn at 2.08–2.40 Å, 0 to 1 Zn at 2.13 Å

b) Cm, 179.9 Å³ per formula unit, energy above the lowest 0.0 kcal/mol; a = 14.719 Å, b = 3.207 Å, c = 8.165 Å, β = 111.0 °
   Zn: 4 O at 1.90–2.15 Å
   Sn: 3 to 6 O at 1.99–2.16 Å
   O: 1 to 3 Sn at 1.99–2.16 Å, 0 to 2 Zn at 1.90–2.15 Å

c) I4/m, 180.8 Å³ per formula unit, energy above the lowest 30.7 kcal/mol; a = 10.689 Å, c = 3.165 Å
   Sn: 6 O at 2.04–2.11 Å
   O: 3 Sn at 2.04–2.11 Å